Mixtures of solids and their lowest-energy products at 0 K (calculated, from a machine-learned potential)

PuF4 + TlF3: no products of lower energy found
AcN + CeN: no products of lower energy found
Cs2Te + Y: no products of lower energy found
HfBr4 + Cr: no products of lower energy found